Crystal structures (computed, from a machine-learned potential, ±0.05 eV per atom)

### LiUF5
Space group I4_1/a (No. 88), 112 atoms in the conventional cell, origin choice 2
Cell: a = 14.776 Å, c = 6.474 Å
Li ×16 at 0.4375 0.8312 0.2719; neighbours 6 F at 1.89–2.14 Å
U ×16 at 0.4386 0.9436 0.7485; neighbours 9 F at 2.23–2.54 Å
F ×16 at 0.4625 0.4480 0.6256; neighbours 1 Li at 1.89 Å, 2 U at 2.31–2.45 Å
F ×16 at 0.7945 0.8210 0.2461; neighbours 1 Li at 2.12 Å, 2 U at 2.23–2.54 Å
F ×16 at 0.8926 0.8163 0.9244; neighbours 1 Li at 2.09 Å, 2 U at 2.29–2.33 Å
F ×16 at 0.7968 0.9076 0.6360; neighbours 2 U at 2.26–2.29 Å
F ×16 at 0.4502 0.3287 0.0204; neighbours 3 Li at 1.90–2.14 Å, 1 U at 2.27 Å
Volume 88.3 Å³ per formula unit, formation energy -26.48 eV per formula unit

---

### Al13Si5ClO38
Space group P1 (No. 1), 57 atoms in the conventional cell
Cell: a = 9.509 Å, b = 9.776 Å, c = 9.803 Å, α = 60.33 °, β = 61.02 °, γ = 60.93 °
Al ×1 at 0.2332 0.5988 0.2357; neighbours 6 O at 1.81–1.95 Å
Al ×1 at 0.2366 0.2433 0.5933; neighbours 6 O at 1.82–1.95 Å
Al ×1 at 0.5923 0.2353 0.2269; neighbours 6 O at 1.79–1.96 Å
Al ×1 at 0.2409 0.9423 0.2259; neighbours 6 O at 1.81–1.92 Å
Al ×1 at 0.5913 0.9429 0.2228; neighbours 6 O at 1.82–1.92 Å
Al ×1 at 0.2202 0.9574 0.6019; neighbours 6 O at 1.83–1.89 Å
Al ×1 at 0.9247 0.2401 0.5975; neighbours 6 O at 1.81–1.96 Å
Al ×1 at 0.9318 0.6018 0.2324; neighbours 6 O at 1.82–1.93 Å
Al ×1 at 0.9445 0.2364 0.2255; neighbours 6 O at 1.79–1.94 Å
Al ×1 at 0.5973 0.2317 0.9350; neighbours 6 O at 1.79–1.93 Å, 1 Cl at 2.74 Å
Al ×1 at 0.2350 0.2323 0.9373; neighbours 6 O at 1.80–1.94 Å, 1 Cl at 2.70 Å
Al ×1 at 0.2213 0.6106 0.9481; neighbours 6 O at 1.83–1.91 Å
Al ×1 at 0.2469 0.2583 0.2548; neighbours 4 O at 1.80–1.82 Å
Si ×1 at 0.8810 0.8915 0.8837; neighbours 4 O at 1.60–1.64 Å
Si ×1 at 0.8820 0.3582 0.8772; neighbours 4 O at 1.60–1.65 Å
Si ×1 at 0.3423 0.8930 0.8854; neighbours 4 O at 1.60–1.64 Å
Si ×1 at 0.8818 0.8872 0.3483; neighbours 4 O at 1.61–1.65 Å
Si ×1 at 0.7475 0.7569 0.7464; neighbours 4 O at 1.60 Å
Cl ×1 at 0.5217 0.2688 0.6801; neighbours 3 O at 1.64–1.94 Å, 2 Al at 2.70–2.74 Å
O ×1 at 0.1862 0.1770 0.1671; neighbours 4 Al at 1.82–1.93 Å
O ×1 at 0.1668 0.4830 0.1790; neighbours 4 Al at 1.81–1.91 Å
O ×1 at 0.4738 0.1751 0.1642; neighbours 4 Al at 1.81–1.92 Å
O ×1 at 0.1649 0.1872 0.4780; neighbours 4 Al at 1.80–1.94 Å
O ×1 at 0.8165 0.8244 0.8127; neighbours 2 Si at 1.60 Å
O ×1 at 0.8131 0.5575 0.8132; neighbours 2 Si at 1.60 Å
O ×1 at 0.5450 0.8281 0.8147; neighbours 2 Si at 1.60 Å
O ×1 at 0.8146 0.8212 0.5476; neighbours 2 Si at 1.60 Å
O ×1 at 0.7074 0.7216 0.2872; neighbours 2 Al at 1.82 Å
O ×1 at 0.2868 0.7397 0.7309; neighbours 2 Al at 1.83 Å
O ×1 at 0.7021 0.2734 0.7166; neighbours 2 Al at 1.79–1.81 Å, 1 Cl at 1.94 Å
O ×1 at 0.3089 0.2705 0.7179; neighbours 2 Al at 1.80–1.83 Å, 1 Cl at 1.87 Å
O ×1 at 0.7241 0.2775 0.2736; neighbours 2 Al at 1.79 Å
O ×1 at 0.2870 0.7216 0.2829; neighbours 2 Al at 1.81 Å
O ×1 at 0.4451 0.2097 0.4366; neighbours 2 Al at 1.81 Å
O ×1 at 0.4471 0.4483 0.2008; neighbours 2 Al at 1.82 Å
O ×1 at 0.2043 0.4567 0.4483; neighbours 2 Al at 1.82 Å
O ×1 at 0.4092 0.9178 0.4236; neighbours 1 O at 1.53 Å, 2 Al at 1.84–1.89 Å
O ×1 at 0.2528 0.9012 0.4325; neighbours 1 O at 1.53 Å, 2 Al at 1.84–1.91 Å
O ×1 at 0.4783 0.8867 0.1551; neighbours 2 Al at 1.88 Å
O ×1 at 0.8968 0.4540 0.1968; neighbours 2 Al at 1.84 Å
O ×1 at 0.9041 0.2097 0.4379; neighbours 2 Al at 1.83–1.84 Å
O ×1 at 0.8924 0.4554 0.4477; neighbours 2 Al at 1.85 Å
O ×1 at 0.2518 0.4410 0.8940; neighbours 1 O at 1.53 Å, 2 Al at 1.84–1.94 Å
O ×1 at 0.4097 0.4332 0.9079; neighbours 1 O at 1.53 Å, 2 Al at 1.83–1.91 Å
O ×1 at 0.4771 0.1646 0.8797; neighbours 1 Cl at 1.64 Å, 2 Al at 1.92 Å
O ×1 at 0.9920 0.7278 0.9995; neighbours 1 Si at 1.64 Å, 2 Al at 1.84–1.92 Å
O ×1 at 0.9926 0.0063 0.7218; neighbours 1 Si at 1.63 Å, 2 Al at 1.84–1.92 Å
O ×1 at 0.7301 0.0019 0.9990; neighbours 1 Si at 1.62 Å, 2 Al at 1.89–1.91 Å
O ×1 at 0.0017 0.2937 0.9890; neighbours 1 Si at 1.65 Å, 2 Al at 1.86–1.94 Å
O ×1 at 0.7175 0.2914 0.9893; neighbours 1 Si at 1.64 Å, 2 Al at 1.86–1.96 Å
O ×1 at 0.9952 0.2889 0.7218; neighbours 1 Si at 1.63 Å, 2 Al at 1.95 Å
O ×1 at 0.2766 0.0067 0.7239; neighbours 1 Si at 1.64 Å, 2 Al at 1.84–1.95 Å
O ×1 at 0.2794 0.7291 0.0004; neighbours 1 Si at 1.64 Å, 2 Al at 1.84–1.95 Å
O ×1 at 0.2659 0.0036 0.0013; neighbours 1 Si at 1.63 Å, 2 Al at 1.89 Å
O ×1 at 0.7156 0.9984 0.2836; neighbours 1 Si at 1.64 Å, 2 Al at 1.92–1.94 Å
O ×1 at 0.0008 0.9993 0.2852; neighbours 1 Si at 1.65 Å, 2 Al at 1.91–1.94 Å
O ×1 at 0.9943 0.7299 0.2803; neighbours 1 Si at 1.64 Å, 2 Al at 1.93 Å
Volume 655.4 Å³ per formula unit, formation energy -141.80 eV per formula unit

---

### Cr2GaS4
Space group Fd-3m (No. 227), 56 atoms in the conventional cell, origin choice 2
Cell: a = 9.988 Å
Cr ×16 at 0.2500 0.7500 0.5000; neighbours 6 S at 2.42 Å
Ga ×8 at 0.3750 0.8750 0.8750; neighbours 4 S at 2.30 Å
S ×32 at 0.5082 0.0082 0.7418; neighbours 1 Ga at 2.30 Å, 3 Cr at 2.42 Å
Volume 124.5 Å³ per formula unit, formation energy -6.14 eV per formula unit

---

### Li3Sr3La5O12
Space group Pm (No. 6), 69 atoms in the conventional cell
Cell: a = 6.788 Å, b = 10.702 Å, c = 13.435 Å, β = 90.15 °
Sr ×1 at 0.0874 0.5000 0.7798; neighbours 8 O at 2.52–3.29 Å
Sr ×2 at 0.0892 0.1668 0.7846; neighbours 8 O at 2.50–3.31 Å
Sr ×1 at 0.5898 0.5000 0.7158; neighbours 8 O at 2.51–3.32 Å
Sr ×2 at 0.5880 0.8335 0.7199; neighbours 8 O at 2.50–3.30 Å
Sr ×2 at 0.3944 0.3401 0.2840; neighbours 8 O at 2.53–3.22 Å
Sr ×1 at 0.4095 0.0000 0.2779; neighbours 8 O at 2.51–3.28 Å
Li ×2 at 0.3756 0.3365 0.8612; neighbours 4 O at 1.91–2.11 Å
Li ×1 at 0.3784 0.0000 0.8655; neighbours 4 O at 1.90–2.10 Å
Li ×2 at 0.8778 0.3296 0.6368; neighbours 4 O at 1.91–2.13 Å
Li ×1 at 0.8739 0.0000 0.6405; neighbours 4 O at 1.93–2.06 Å
Li ×2 at 0.1204 0.1608 0.3671; neighbours 4 O at 1.91–1.99 Å
Li ×1 at 0.6140 0.5000 0.1302; neighbours 4 O at 1.90–1.98 Å
La ×2 at 0.7561 0.3312 0.9574; neighbours 7 O at 2.43–2.64 Å
La ×1 at 0.7634 0.0000 0.9626; neighbours 7 O at 2.44–2.60 Å
La ×2 at 0.2610 0.3358 0.5393; neighbours 7 O at 2.40–2.70 Å
La ×1 at 0.2537 0.0000 0.5462; neighbours 7 O at 2.43–2.70 Å
La ×2 at 0.7425 0.1652 0.4614; neighbours 7 O at 2.38–2.58 Å
La ×1 at 0.7673 0.5000 0.4559; neighbours 7 O at 2.47–2.54 Å
La ×2 at 0.8976 0.3278 0.2171; neighbours 8 O at 2.41–3.22 Å
La ×1 at 0.8867 0.0000 0.2119; neighbours 8 O at 2.41–3.14 Å
La ×2 at 0.2740 0.1680 0.0450; neighbours 7 O at 2.40–2.63 Å
La ×1 at 0.2433 0.5000 0.0377; neighbours 7 O at 2.40–2.61 Å
O ×2 at 0.1321 0.6674 0.9326; neighbours 1 Li at 1.91 Å, 3 La at 2.40–2.57 Å, 2 Sr at 2.68–2.74 Å
O ×1 at 0.1397 0.0000 0.9387; neighbours 1 Li at 1.90 Å, 3 La at 2.47–2.57 Å, 2 Sr at 2.75 Å
O ×2 at 0.5161 0.1686 0.9039; neighbours 2 Li at 2.10–2.11 Å, 3 La at 2.49–2.59 Å, 2 Sr at 2.52–3.31 Å
O ×1 at 0.5116 0.5000 0.8992; neighbours 2 Li at 2.04 Å, 2 Sr at 2.52–3.29 Å, 3 La at 2.57–2.61 Å
O ×2 at 0.8192 0.3333 0.7778; neighbours 1 Li at 1.94 Å, 1 La at 2.45 Å, 4 Sr at 2.50–2.56 Å
O ×1 at 0.8191 0.0000 0.7827; neighbours 1 Li at 1.95 Å, 1 La at 2.45 Å, 4 Sr at 2.52–2.56 Å
O ×2 at 0.3186 0.3331 0.7187; neighbours 1 Li at 1.95 Å, 1 La at 2.44 Å, 4 Sr at 2.52–2.56 Å
O ×1 at 0.3187 0.0000 0.7244; neighbours 1 Li at 1.94 Å, 1 La at 2.43 Å, 4 Sr at 2.50–2.55 Å
O ×2 at 0.0088 0.8360 0.5978; neighbours 2 Li at 2.05 Å, 3 La at 2.52–2.63 Å, 2 Sr at 2.57–3.30 Å
O ×1 at 0.0136 0.5000 0.5934; neighbours 2 Li at 2.13 Å, 3 La at 2.49–2.54 Å, 2 Sr at 2.55–3.32 Å
O ×2 at 0.6356 0.3332 0.5642; neighbours 1 Li at 1.91 Å, 3 La at 2.38–2.56 Å, 2 Sr at 2.73–2.77 Å
O ×1 at 0.6265 0.0000 0.5697; neighbours 1 Li at 1.93 Å, 3 La at 2.42–2.55 Å, 2 Sr at 2.71 Å
O ×2 at 0.3680 0.1658 0.4356; neighbours 1 Li at 1.91 Å, 3 La at 2.40–2.56 Å, 2 Sr at 2.77 Å
O ×1 at 0.3945 0.5000 0.4375; neighbours 3 La at 2.41–2.54 Å, 2 Sr at 2.68 Å
O ×2 at 0.9787 0.3193 0.3976; neighbours 1 Li at 1.99 Å, 4 La at 2.46–2.70 Å, 1 Sr at 3.22 Å
O ×1 at 0.9881 0.0000 0.3962; neighbours 2 Li at 1.98 Å, 4 La at 2.57–2.70 Å, 1 Sr at 3.28 Å
O ×1 at 0.6877 0.5000 0.2730; neighbours 1 Li at 1.98 Å, 3 La at 2.45–2.51 Å, 2 Sr at 2.63 Å
O ×2 at 0.6902 0.1644 0.2831; neighbours 3 La at 2.41 Å, 2 Sr at 2.59–2.75 Å
O ×2 at 0.1642 0.1660 0.2262; neighbours 1 Li at 1.92 Å, 3 La at 2.51–2.60 Å, 2 Sr at 2.53–2.55 Å
O ×1 at 0.1566 0.5000 0.2145; neighbours 3 La at 2.45–2.55 Å, 2 Sr at 2.53 Å
O ×2 at 0.4865 0.6535 0.0982; neighbours 1 Li at 1.90 Å, 4 La at 2.47–3.22 Å, 1 Sr at 2.57 Å
O ×1 at 0.4851 0.0000 0.0953; neighbours 4 La at 2.40–3.14 Å, 1 Sr at 2.51 Å
O ×2 at 0.8895 0.1680 0.0679; neighbours 5 La at 2.44–2.64 Å
O ×1 at 0.8642 0.5000 0.0657; neighbours 1 Li at 1.91 Å, 5 La at 2.43–2.75 Å
Volume 325.3 Å³ per formula unit, formation energy -73.78 eV per formula unit

---

### Nd9Mn10O30
Space group P1 (No. 1), 98 atoms in the conventional cell
Cell: a = 7.666 Å, b = 9.351 Å, c = 17.099 Å, α = 89.93 °, β = 89.70 °, γ = 65.97 °
Nd: neighbours 11 to 12 O at 2.33–3.33 Å
Mn: neighbours 6 O at 1.89–2.02 Å
O: neighbours 2 Mn at 1.89–2.02 Å, 3 to 4 Nd at 2.33–3.33 Å
Volume 559.8 Å³ per formula unit, formation energy -141.12 eV per formula unit

---

### Na2H3B5O10
Space group P2_1/c (No. 14), 160 atoms in the conventional cell
Cell: a = 11.118 Å, b = 6.548 Å, c = 20.499 Å, β = 93.61 °
Na ×4 at 0.4403 0.5061 0.7753; neighbours 8 O at 2.29–3.02 Å
Na ×4 at 0.0603 0.1082 0.7347; neighbours 7 O at 2.29–2.62 Å
Na ×4 at 0.3472 0.5643 0.9582; neighbours 7 O at 2.37–2.87 Å
Na ×4 at 0.0303 0.8531 0.9046; neighbours 6 O at 2.28–2.80 Å
B ×4 at 0.2400 0.7880 0.8355; neighbours 3 O at 1.35–1.39 Å
B ×4 at 0.2979 0.1433 0.8308; neighbours 3 O at 1.35–1.40 Å
B ×4 at 0.4576 0.8830 0.8556; neighbours 4 O at 1.43–1.49 Å
B ×4 at 0.6097 0.8285 0.9477; neighbours 3 O at 1.35–1.38 Å
B ×4 at 0.6609 0.7109 0.8377; neighbours 4 O at 1.44–1.49 Å
B ×4 at 0.7972 0.9987 0.8146; neighbours 3 O at 1.35–1.39 Å
B ×4 at 0.7387 0.3506 0.8260; neighbours 3 O at 1.35–1.39 Å
B ×4 at 0.9522 0.2529 0.8542; neighbours 4 O at 1.43–1.49 Å
B ×4 at 0.0789 0.3159 0.9556; neighbours 3 O at 1.35–1.38 Å
B ×4 at 0.1545 0.4312 0.8505; neighbours 4 O at 1.43–1.50 Å
H ×4 at 0.1397 0.8063 0.0204; neighbours 1 O at 0.98 Å
H ×4 at 0.2341 0.9515 0.9917; neighbours 1 O at 0.97 Å
H ×4 at 0.5000 0.2625 0.9121; neighbours 1 O at 0.97 Å
H ×4 at 0.5819 0.4434 0.9040; neighbours 1 O at 0.97 Å
H ×4 at 0.5916 0.9474 0.0338; neighbours 1 O at 0.98 Å
H ×4 at 0.1678 0.3305 0.0438; neighbours 1 O at 0.97 Å
O ×4 at 0.1480 0.6518 0.8306; neighbours 2 B at 1.36–1.50 Å, 2 Na at 2.45–2.62 Å
O ×4 at 0.2088 0.9918 0.8245; neighbours 2 B at 1.39 Å, 2 Na at 2.51–2.80 Å
O ×4 at 0.2687 0.3432 0.8314; neighbours 2 B at 1.35–1.47 Å, 1 Na at 2.53 Å
O ×4 at 0.3553 0.7365 0.8528; neighbours 2 B at 1.35–1.49 Å, 2 Na at 2.43–2.44 Å
O ×4 at 0.4164 0.0887 0.8362; neighbours 2 B at 1.36–1.47 Å, 2 Na at 2.92–3.02 Å
O ×4 at 0.5493 0.8083 0.8160; neighbours 2 B at 1.43 Å, 2 Na at 2.29–2.44 Å
O ×4 at 0.4993 0.8979 0.9258; neighbours 2 B at 1.36–1.49 Å, 1 Na at 2.87 Å
O ×4 at 0.6839 0.7232 0.9102; neighbours 2 B at 1.35–1.49 Å
O ×4 at 0.6495 0.8621 0.0118; neighbours 1 H at 0.98 Å, 1 B at 1.38 Å, 1 Na at 2.86 Å
O ×4 at 0.6491 0.4915 0.8199; neighbours 2 B at 1.36–1.49 Å, 1 Na at 2.44 Å
O ×4 at 0.7666 0.7989 0.8089; neighbours 2 B at 1.35–1.47 Å, 1 Na at 2.51 Å
O ×4 at 0.7094 0.1502 0.8087; neighbours 2 B at 1.39 Å, 1 Na at 2.50 Å
O ×4 at 0.9155 0.0504 0.8265; neighbours 2 B at 1.36–1.49 Å, 2 Na at 2.37–2.58 Å
O ×4 at 0.8520 0.3989 0.8479; neighbours 2 B at 1.35–1.47 Å, 1 Na at 2.43 Å
O ×4 at 0.0504 0.3325 0.8201; neighbours 2 B at 1.43 Å, 2 Na at 2.29–2.42 Å
O ×4 at 0.9837 0.2154 0.9245; neighbours 2 B at 1.37–1.48 Å, 1 Na at 2.47 Å
O ×4 at 0.0901 0.2937 0.0226; neighbours 1 H at 0.97 Å, 1 B at 1.38 Å, 1 Na at 2.28 Å
O ×4 at 0.1575 0.4267 0.9228; neighbours 2 B at 1.35–1.48 Å, 1 Na at 2.37 Å
O ×4 at 0.1921 0.8226 0.9843; neighbours 2 H at 0.97 Å, 2 Na at 2.36–2.50 Å
O ×4 at 0.5333 0.3797 0.9359; neighbours 2 H at 0.97 Å, 2 Na at 2.46–2.50 Å
Volume 186.2 Å³ per formula unit, formation energy -46.82 eV per formula unit

---

### Mg16Al12Bi
Space group R3m (No. 160), 87 atoms in the conventional cell
Cell: a = 14.839 Å, c = 9.217 Å
Mg ×9 at 0.5345 0.0691 0.7802; neighbours 5 Al at 2.95–3.13 Å, 7 Mg at 3.04–3.17 Å, 1 Bi at 3.54 Å
Mg ×9 at 0.7708 0.5416 0.8355; neighbours 3 Al at 2.90–2.97 Å, 1 Bi at 3.07 Å, 6 Mg at 3.14 Å
Mg ×3 at 0.6667 0.3333 0.3330; neighbours 1 Bi at 3.12 Å, 3 Mg at 3.15 Å, 12 Al at 3.18–3.25 Å
Mg ×9 at 0.4490 0.8979 0.5519; neighbours 4 Mg at 3.04–3.15 Å, 6 Al at 3.08–3.11 Å
Mg ×18 at 0.6532 0.0277 0.0268; neighbours 5 Al at 2.85–3.17 Å, 7 Mg at 3.06–3.21 Å
Al ×9 at 0.8771 0.7542 0.9398; neighbours 3 Al at 2.68–2.72 Å, 8 Mg at 2.90–3.21 Å
Al ×9 at 0.6040 0.2079 0.0356; neighbours 3 Al at 2.68–2.79 Å, 8 Mg at 2.95–3.18 Å
Al ×18 at 0.5211 0.8559 0.8453; neighbours 3 Al at 2.72–2.83 Å, 6 Mg at 2.85–3.25 Å, 1 Bi at 3.16 Å
Bi ×3 at 0.6667 0.3333 0.6720; neighbours 7 Mg at 3.07–3.54 Å, 6 Al at 3.16 Å
Volume 585.9 Å³ per formula unit, formation energy -0.37 eV per formula unit

---

### NaPrDyMnO6
Space group R3 (No. 146), 30 atoms in the conventional cell
Cell: a = 5.646 Å, c = 13.425 Å
Na ×3 at 0.3333 0.6667 0.9191; neighbours 9 O at 2.32–2.90 Å
Pr ×3 at 0.3333 0.6667 0.3896; neighbours 9 O at 2.22–3.27 Å
Dy ×3 at 0.3333 0.6667 0.6639; neighbours 6 O at 2.19–2.25 Å
Mn ×3 at 0.3333 0.6667 0.1669; neighbours 6 O at 1.89–1.93 Å
O ×9 at 0.0657 0.7023 0.0883; neighbours 1 Mn at 1.93 Å, 1 Pr at 2.22 Å, 1 Dy at 2.25 Å, 2 Na at 2.79–2.90 Å
O ×9 at 0.5682 0.6147 0.2531; neighbours 1 Mn at 1.89 Å, 1 Dy at 2.19 Å, 1 Na at 2.32 Å, 2 Pr at 2.36–3.27 Å
Volume 123.6 Å³ per formula unit, formation energy -26.97 eV per formula unit